Crystal structure (calculated, from a machine-learned potential, ±0.03 eV per atom)

Li9Co5Mn2O16
Space group P1 (No. 1), 32 atoms in the conventional cell
Cell: a = 4.857 Å, b = 4.956 Å, c = 10.939 Å, α = 80.61 °, β = 85.59 °, γ = 80.26 °
Li ×1 at 0.7471 0.5651 0.9336
Li ×1 at 0.7625 0.8055 0.6758
Li ×1 at 0.2542 0.6890 0.8045
Li ×1 at 0.2347 0.9365 0.5534
Li ×1 at 0.7661 0.0635 0.4381
Li ×1 at 0.7442 0.3126 0.1994
Li ×1 at 0.2528 0.4346 0.0702
Li ×1 at 0.2380 0.1927 0.3249
Li ×1 at 0.9996 0.5035 0.4964
Mn ×1 at 0.9998 0.0002 0.0008
Mn ×1 at 0.5001 0.3764 0.6196
Co ×1 at 0.0002 0.2489 0.7488
Co ×1 at 0.9998 0.7500 0.2524
Co ×1 at 0.5001 0.6260 0.3761
Co ×1 at 0.5004 0.8751 0.1261
Co ×1 at 0.4996 0.1255 0.8745
O ×1 at 0.8709 0.6847 0.0940
O ×1 at 0.8691 0.9294 0.8506
O ×1 at 0.3669 0.8072 0.9722
O ×1 at 0.3689 0.0559 0.7256
O ×1 at 0.8626 0.1658 0.6053
O ×1 at 0.8666 0.4360 0.3393
O ×1 at 0.3714 0.5634 0.2215
O ×1 at 0.3966 0.2957 0.4735
O ×1 at 0.6304 0.4396 0.7789
O ×1 at 0.6039 0.6964 0.5319
O ×1 at 0.1377 0.5620 0.6613
O ×1 at 0.1335 0.8339 0.3956
O ×1 at 0.6292 0.9411 0.2750
O ×1 at 0.6329 0.1948 0.0270
O ×1 at 0.1295 0.3161 0.9048
O ×1 at 0.1305 0.0731 0.1487
Volume 255.7 Å³ per formula unit, formation energy -60.94 eV per formula unit